Isostructural JEuHg2, J = La, Pr, Nd, Sm and Yb, Fm-3m (No. 225) (computed, ±0.05 eV per atom)

compound  a (Å)  J–Hg distance (Å)  energy of formation (eV per formula unit)
LaEuHg2   7.714  3.34               -2.53
PrEuHg2   7.626  3.30               -2.50
NdEuHg2   7.605  3.29               -2.50
SmEuHg2   7.593  3.29               -2.53
YbEuHg2   7.583  3.28               -2.55

Isostructural JEuTl2, J = Mg, Ca and Sr, Fm-3m (No. 225) (±5 kJ/mol per atom)

MgEuTl2: a 7.503 Å; J–Tl distance 3.25 Å; formation energy from the elements -153 kJ/mol. CaEuTl2: a 7.777 Å; J–Tl distance 3.37 Å; formation energy from the elements -215 kJ/mol. SrEuTl2: a 7.966 Å; J–Tl distance 3.45 Å; formation energy from the elements -213 kJ/mol.

Isostructural EFe2Si2, E = Th, U, Np and Pu, I4/mmm (No. 139) (±6 kJ/mol per atom)

compound: ThFe2Si2, UFe2Si2, NpFe2Si2, PuFe2Si2
a (Å): 4.043, 3.952, 3.953, 3.947
c (Å): 9.612, 9.347, 9.468, 9.590
shortest distance from E (Å): 3.14, 3.04, 3.05, 3.06
formation energy (kJ/mol): -324, -266, -247, -265